## Polymorphs of Na6CaSn3Si2P4O24 (calculated, machine-learned potential, ±30 kJ/mol)

1) P1, 504.1 Å³ per formula unit, relative energy 16.8 kJ/mol
   Na: 6 to 8 O at 2.23–3.04 Å
   Ca: 6 O at 2.22–2.48 Å
   Si: 4 O at 1.58–1.66 Å
   Sn: 6 O at 1.94–2.12 Å
   P: 4 O at 1.50–1.56 Å
   O: 0 to 1 Si at 1.58–1.66 Å, 0 to 1 Sn at 1.94–2.12 Å, 0 to 3 Na at 2.23–3.04 Å, 0 to 1 P at 1.50–1.56 Å, 0 to 1 Ca at 2.22–2.48 Å

2) P1, 503.1 Å³ per formula unit, relative energy 0.0 kJ/mol
   Na: 6 to 8 O at 2.25–3.01 Å
   Ca: 6 to 7 O at 2.15–3.08 Å
   Si: 4 O at 1.57–1.66 Å
   Sn: 6 O at 1.95–2.16 Å
   P: 4 O at 1.48–1.58 Å
   O: 0 to 1 P at 1.48–1.58 Å, 0 to 1 Ca at 2.15–3.08 Å, 0 to 3 Na at 2.25–3.01 Å, 0 to 1 Sn at 1.95–2.16 Å, 0 to 1 Si at 1.57–1.66 Å

---

## Crystal structures (±3 kJ/mol per atom)

### CaSnO3
Space group Pm-3m (No. 221), 5 atoms in the conventional cell
Cell: a = 3.993 Å
Ca ×1; neighbours 12 O at 2.82 Å
Sn ×1; neighbours 6 O at 2.00 Å
O ×3; neighbours 2 Sn at 2.00 Å, 4 Ca at 2.82 Å
Volume 63.7 Å³ per formula unit, formation energy -1181 kJ/mol
Same arrangement of atoms: PrHfO3, SrRhO3, PbSiO3, NaCoO3

---

### SrCa3Sn4O12
Space group Pm (No. 6), 20 atoms in the conventional cell
Cell: a = 5.539 Å, b = 7.898 Å, c = 5.666 Å, β = 90.04 °
Sr ×1; neighbours 10 O at 2.44–3.21 Å
Ca ×1; neighbours 8 O at 2.34–2.83 Å
Ca ×1; neighbours 8 O at 2.34–2.74 Å
Ca ×1; neighbours 8 O at 2.33–2.77 Å
Sn ×2; neighbours 6 O at 2.04–2.06 Å
Sn ×2; neighbours 6 O at 2.04–2.06 Å
O ×1; neighbours 2 Sn at 2.06 Å, 1 Ca at 2.34 Å, 2 Sr at 2.58–3.21 Å
O ×1; neighbours 2 Sn at 2.05 Å, 1 Ca at 2.40 Å, 2 Sr at 2.44–3.17 Å
O ×1; neighbours 2 Sn at 2.04 Å, 2 Ca at 2.33–2.43 Å
O ×1; neighbours 2 Sn at 2.04 Å, 2 Ca at 2.34–2.42 Å
O ×2; neighbours 2 Sn at 2.06 Å, 2 Ca at 2.36–2.77 Å, 1 Sr at 2.70 Å
O ×2; neighbours 2 Sn at 2.04 Å, 1 Sr at 2.44 Å, 2 Ca at 2.64–2.74 Å
O ×2; neighbours 2 Sn at 2.06 Å, 3 Ca at 2.37–2.83 Å
O ×2; neighbours 2 Sn at 2.05 Å, 2 Ca at 2.38–2.66 Å, 1 Sr at 2.80 Å
Volume 247.9 Å³ per formula unit, formation energy -5028 kJ/mol

---

### SrCaZrSnO6
Space group F-43m (No. 216), 40 atoms in the conventional cell
Cell: a = 8.121 Å
Sr ×4; neighbours 12 O at 2.87 Å
Ca ×4; neighbours 12 O at 2.87 Å
Zr ×4; neighbours 6 O at 2.05 Å
Sn ×4; neighbours 6 O at 2.01 Å
O ×24; neighbours 1 Sn at 2.01 Å, 1 Zr at 2.05 Å, 2 Ca at 2.87 Å, 2 Sr at 2.87 Å
Volume 133.9 Å³ per formula unit, formation energy -2945 kJ/mol
Same arrangement of atoms: BaSrPrTiO6, SrCrInNbO6, KNiLaWO6, BaCoPrNbO6

---

### Ca2SnTa2O8
Space group C2/c (No. 15), 52 atoms in the conventional cell
Cell: a = 19.341 Å, b = 6.965 Å, c = 5.353 Å, β = 93.66 °
Ca ×8; neighbours 7 O at 2.26–3.06 Å
Ta ×8; neighbours 6 O at 1.81–2.28 Å
Sn ×4; neighbours 4 O at 2.20–2.37 Å
O ×8; neighbours 2 Ta at 2.00–2.13 Å, 1 Sn at 2.20 Å
O ×8; neighbours 1 Ta at 1.81 Å, 1 Sn at 2.37 Å, 1 Ca at 3.06 Å
O ×8; neighbours 2 Ta at 1.99–2.28 Å, 3 Ca at 2.32–2.68 Å
O ×8; neighbours 1 Ta at 1.92 Å, 3 Ca at 2.26–2.40 Å
Volume 179.9 Å³ per formula unit, formation energy -3661 kJ/mol

---

## Polymorphs of CaMg6SnO8 (±10 kJ/mol)

a) Pmm2, 181.8 Å³ per formula unit, relative energy 142.3 kJ/mol; a = 4.223 Å, b = 8.428 Å, c = 5.108 Å
   Ca: 6 O at 2.17–2.80 Å
   Mg: 5 O at 2.02–2.18 Å
   Sn: 5 O at 2.13–2.17 Å
   O: 3 to 5 Mg at 2.02–2.18 Å, 0 to 2 Ca at 2.17–2.80 Å, 0 to 2 Sn at 2.13–2.17 Å
b) Pm, 179.5 Å³ per formula unit, relative energy 0.0 kJ/mol; a = 4.221 Å, b = 4.221 Å, c = 10.076 Å, β = 90.2 °
   Ca: 6 O at 2.29–3.04 Å
   Mg: 5 to 6 O at 1.95–2.50 Å
   Sn: 5 O at 2.16–2.42 Å
   O: 1 to 6 Mg at 1.95–2.50 Å, 0 to 2 Ca at 2.29–3.04 Å, 0 to 2 Sn at 2.16–2.42 Å